## Relaxed crystal structures (calculated, machine-learned potential, ±0.05 eV per atom)

SmCdIn
Space group P-3m1 (No. 164), 6 atoms in the conventional cell
Cell: a = 4.826 Å, c = 7.506 Å
Sm ×2; neighbours 6 In at 3.21–3.62 Å, 6 Cd at 3.22–3.43 Å, 8 Sm at 3.60–4.83 Å
Cd ×2; neighbours 3 Cd at 2.81 Å, 1 In at 3.19 Å, 6 Sm at 3.22–3.43 Å
In ×2; neighbours 3 In at 2.88 Å, 1 Cd at 3.19 Å, 6 Sm at 3.21–3.62 Å
Volume 75.7 Å³ per formula unit, formation energy -1.58 eV per formula unit

Sm2CdIn
Space group Fm-3m (No. 225), 16 atoms in the conventional cell
Cell: a = 7.558 Å
Sm ×8; neighbours 4 In at 3.27 Å, 4 Cd at 3.27 Å, 6 Sm at 3.78 Å
Cd ×4; neighbours 8 Sm at 3.27 Å
In ×4; neighbours 8 Sm at 3.27 Å
Volume 107.9 Å³ per formula unit, formation energy -2.05 eV per formula unit

CdIn2Te4
Space group I-4 (No. 82), 14 atoms in the conventional cell
Cell: a = 6.233 Å, c = 12.342 Å
Cd ×2; neighbours 4 Te at 2.81 Å
In ×2; neighbours 4 Te at 2.78 Å
In ×2; neighbours 4 Te at 2.80 Å
Te ×8; neighbours 2 In at 2.78 Å, 1 Cd at 2.81 Å
Volume 239.8 Å³ per formula unit, formation energy -3.26 eV per formula unit

Tm2CdIn
Space group Fm-3m (No. 225), 16 atoms in the conventional cell
Cell: a = 7.329 Å
Tm ×8; neighbours 4 In at 3.17 Å, 4 Cd at 3.17 Å, 6 Tm at 3.66 Å
Cd ×4; neighbours 8 Tm at 3.17 Å
In ×4; neighbours 8 Tm at 3.17 Å
Volume 98.4 Å³ per formula unit, formation energy -1.92 eV per formula unit